Crystal structures (computed, ±3 kJ/mol per atom)

Li2FeVO5
Space group P4/nmm (No. 129), 18 atoms in the conventional cell, origin choice 2
Cell: a = 6.532 Å, c = 4.536 Å
Li ×4 at 0.0000 0.0000 0.5000; neighbours 4 O at 2.00 Å
V ×2 at 0.2500 0.2500 0.1285; neighbours 5 O at 1.63–1.86 Å
Fe ×2 at 0.7500 0.2500 0.0000; neighbours 4 O at 1.86 Å
O ×8 at 0.7500 0.0229 0.7525; neighbours 1 Fe at 1.86 Å, 1 V at 1.86 Å, 2 Li at 2.00 Å
O ×2 at 0.2500 0.2500 0.7690; neighbours 1 V at 1.63 Å
Volume 96.8 Å³ per formula unit, formation energy -1897 kJ/mol

Li2FeVO4
Space group P-1 (No. 2), 24 atoms in the conventional cell
Cell: a = 5.089 Å, b = 5.846 Å, c = 7.709 Å, α = 79.15 °, β = 71.24 °, γ = 89.98 °
Li ×2 at 0.0002 0.9197 0.8332; neighbours 6 O at 2.11–2.16 Å
Li ×2 at 0.9994 0.7529 0.4982; neighbours 6 O at 2.10–2.14 Å
Li ×2 at 0.9999 0.4132 0.8332; neighbours 6 O at 2.11–2.13 Å
V ×2 at 0.5003 0.6667 0.8333; neighbours 6 O at 2.00–2.02 Å
V ×1 at 0.5000 0.5000 0.5000; neighbours 6 O at 2.00–2.03 Å
Fe ×2 at 0.4990 0.1672 0.8335; neighbours 6 O at 2.02–2.03 Å
Fe ×1 at 0.5000 0.0000 0.5000; neighbours 6 O at 2.02–2.04 Å
O ×2 at 0.2699 0.3787 0.9969; neighbours 2 V at 2.00 Å, 1 Fe at 2.03 Å, 3 Li at 2.13–2.15 Å
O ×2 at 0.2687 0.8741 0.9950; neighbours 1 V at 2.01 Å, 2 Fe at 2.02 Å, 3 Li at 2.11–2.12 Å
O ×2 at 0.2702 0.5414 0.3310; neighbours 2 V at 2.00–2.02 Å, 1 Fe at 2.03 Å, 3 Li at 2.13 Å
O ×2 at 0.2689 0.0460 0.3277; neighbours 1 V at 2.00 Å, 2 Fe at 2.02 Å, 3 Li at 2.11–2.13 Å
O ×2 at 0.2706 0.7049 0.6626; neighbours 2 V at 2.00 Å, 1 Fe at 2.04 Å, 3 Li at 2.13–2.16 Å
O ×2 at 0.2674 0.2085 0.6626; neighbours 2 Fe at 2.02 Å, 1 V at 2.03 Å, 3 Li at 2.10 Å
Volume 71.0 Å³ per formula unit, formation energy -1730 kJ/mol

Li3FeV4O8
Space group C2/m (No. 12), 32 atoms in the conventional cell
Cell: a = 10.177 Å, b = 5.848 Å, c = 5.899 Å, β = 125.46 °
Li ×4 at 0.2500 0.2500 0.5000; neighbours 6 O at 2.09–2.15 Å
Li ×2 at 0.0000 0.0000 0.5000; neighbours 6 O at 2.04–2.11 Å
V ×2 at 0.0000 0.5000 0.5000; neighbours 6 O at 2.05 Å
V ×2 at 0.5000 0.5000 0.0000; neighbours 6 O at 2.09 Å
V ×4 at 0.7500 0.2500 0.0000; neighbours 6 O at 2.00–2.06 Å
Fe ×2 at 0.5000 0.0000 0.0000; neighbours 6 O at 2.04–2.11 Å
O ×4 at 0.7454 0.0000 0.2271; neighbours 2 V at 2.00 Å, 1 Fe at 2.04 Å, 3 Li at 2.11–2.15 Å
O ×8 at 0.9935 0.7506 0.2509; neighbours 3 V at 2.02–2.11 Å, 2 Li at 2.04–2.13 Å, 1 Fe at 2.11 Å
O ×4 at 0.7524 0.5000 0.2486; neighbours 4 V at 2.05–2.09 Å, 2 Li at 2.09 Å
Volume 143.0 Å³ per formula unit, formation energy -3574 kJ/mol

Li2FeV3O8
Space group C2 (No. 5), 112 atoms in the conventional cell
Cell: a = 11.645 Å, b = 11.644 Å, c = 8.304 Å, β = 90.07 °
Li ×4 at 0.8731 0.6225 0.8738; neighbours 4 O at 1.94–1.98 Å
Li ×4 at 0.8740 0.3774 0.6268; neighbours 4 O at 1.93–1.97 Å
Li ×4 at 0.8778 0.8757 0.6231; neighbours 4 O at 1.93–1.98 Å
Li ×4 at 0.1237 0.1259 0.1232; neighbours 4 O at 1.94–1.99 Å
V ×4 at 0.1244 0.7452 0.7553; neighbours 6 O at 1.85–2.02 Å, 1 V at 2.86 Å
V ×4 at 0.1305 0.4993 0.7505; neighbours 6 O at 1.96–2.04 Å, 2 V at 2.85–2.86 Å
V ×4 at 0.1296 0.2549 0.7461; neighbours 6 O at 1.88–2.04 Å, 1 V at 2.85 Å
V ×4 at 0.2501 0.6278 0.5033; neighbours 6 O at 1.87–1.99 Å
V ×2 at 0.0000 0.1332 0.5000; neighbours 6 O at 1.88–2.01 Å
V ×4 at 0.7465 0.3730 0.0013; neighbours 6 O at 1.89–1.98 Å, 1 V at 2.87 Å
V ×2 at 0.0000 0.8704 0.0000; neighbours 6 O at 1.97–2.01 Å, 2 V at 2.87 Å
Fe ×4 at 0.6243 0.4976 0.7471; neighbours 6 O at 1.98–2.03 Å
Fe ×2 at 0.0000 0.6218 0.5000; neighbours 6 O at 1.98–2.06 Å
Fe ×2 at 0.0000 0.3753 0.0000; neighbours 6 O at 1.99–2.04 Å
O ×4 at 0.7373 0.3671 0.7627; neighbours 2 V at 1.93–1.98 Å, 1 Li at 1.96 Å, 1 Fe at 2.01 Å
O ×4 at 0.0116 0.8709 0.7624; neighbours 1 Li at 1.94 Å, 2 V at 1.97 Å, 1 Fe at 1.98 Å
O ×4 at 0.2453 0.3724 0.7624; neighbours 3 V at 1.92–1.99 Å, 1 Li at 1.93 Å
O ×4 at 0.0144 0.6307 0.7415; neighbours 2 V at 1.85–2.04 Å, 1 Li at 1.98 Å, 1 Fe at 2.01 Å
O ×4 at 0.0165 0.3696 0.7554; neighbours 2 V at 1.88–2.01 Å, 1 Li at 1.97 Å, 1 Fe at 2.04 Å
O ×4 at 0.2420 0.6251 0.7389; neighbours 1 Li at 1.94 Å, 3 V at 1.96 Å
O ×4 at 0.0093 0.1284 0.7259; neighbours 2 V at 1.88–2.04 Å, 1 Li at 1.99 Å, 1 Fe at 2.03 Å
O ×4 at 0.7359 0.6313 0.7350; neighbours 2 V at 1.90–1.99 Å, 1 Li at 1.97 Å, 1 Fe at 2.03 Å
O ×4 at 0.1332 0.7377 0.5127; neighbours 2 V at 1.87–2.02 Å, 1 Li at 1.97 Å, 1 Fe at 2.06 Å
O ×4 at 0.1292 0.5112 0.5127; neighbours 1 Li at 1.94 Å, 2 V at 1.96–1.98 Å, 1 Fe at 1.98 Å
O ×4 at 0.1258 0.2431 0.5098; neighbours 1 Li at 1.93 Å, 3 V at 1.95–1.98 Å
O ×4 at 0.3711 0.5186 0.4950; neighbours 2 V at 1.90–2.01 Å, 1 Li at 1.98 Å, 1 Fe at 2.03 Å
O ×4 at 0.8685 0.2615 0.0148; neighbours 2 V at 1.93–1.99 Å, 1 Li at 1.95 Å, 1 Fe at 2.03 Å
O ×4 at 0.8710 0.4872 0.0117; neighbours 1 Li at 1.95 Å, 2 V at 1.97 Å, 1 Fe at 1.99 Å
O ×4 at 0.8748 0.7573 0.0112; neighbours 1 Li at 1.94 Å, 3 V at 1.94–1.97 Å
O ×4 at 0.6289 0.4847 0.9912; neighbours 2 V at 1.89–2.01 Å, 1 Li at 1.98 Å, 1 Fe at 2.03 Å
Volume 140.7 Å³ per formula unit, formation energy -3174 kJ/mol

Li3FeV4O12
Space group C2 (No. 5), 40 atoms in the conventional cell
Cell: a = 10.592 Å, b = 8.364 Å, c = 5.534 Å, β = 112.12 °
Li ×2 at 0.0000 0.0920 0.5000; neighbours 6 O at 2.09–2.16 Å
Li ×2 at 0.0000 0.2902 0.0000; neighbours 4 O at 1.99 Å
Li ×2 at 0.0000 0.7257 0.5000; neighbours 6 O at 2.12–2.38 Å
V ×4 at 0.7789 0.3992 0.4802; neighbours 4 O at 1.70–1.74 Å
V ×4 at 0.7747 0.6144 0.9476; neighbours 5 O at 1.67–2.09 Å
Fe ×2 at 0.0000 0.9406 0.0000; neighbours 6 O at 1.93–2.03 Å
O ×4 at 0.6047 0.4070 0.3842; neighbours 1 V at 1.72 Å, 1 Fe at 2.01 Å, 2 Li at 2.12–2.14 Å
O ×4 at 0.8138 0.2066 0.4302; neighbours 2 V at 1.70–2.09 Å, 1 Li at 2.09 Å
O ×4 at 0.1013 0.1099 0.9182; neighbours 1 V at 1.78 Å, 1 Fe at 1.93 Å, 2 Li at 2.00–2.16 Å
O ×4 at 0.8406 0.5187 0.2999; neighbours 2 V at 1.71–1.98 Å, 1 Li at 2.38 Å
O ×4 at 0.8542 0.4465 0.8106; neighbours 2 V at 1.74–1.93 Å, 1 Li at 1.99 Å
O ×4 at 0.8757 0.7736 0.0595; neighbours 1 V at 1.67 Å, 1 Fe at 2.03 Å, 1 Li at 2.33 Å
Volume 227.1 Å³ per formula unit, formation energy -4511 kJ/mol

Li2FeVO4
Space group P2/m (No. 10), 8 atoms in the conventional cell
Cell: a = 5.065 Å, b = 2.914 Å, c = 5.103 Å, β = 109.53 °
Li ×1 at 0.5000 0.0000 0.0000; neighbours 6 O at 2.12 Å
Li ×1 at 0.0000 0.5000 0.0000; neighbours 6 O at 2.13 Å
V ×1 at 0.5000 0.5000 0.5000; neighbours 6 O at 2.01 Å
Fe ×1 at 0.0000 0.0000 0.5000; neighbours 6 O at 2.02–2.04 Å
O ×2 at 0.7405 0.0000 0.7309; neighbours 2 V at 2.01 Å, 1 Fe at 2.04 Å, 3 Li at 2.12 Å
O ×2 at 0.2459 0.5000 0.7305; neighbours 1 V at 2.01 Å, 2 Fe at 2.02 Å, 3 Li at 2.12–2.14 Å
Volume 71.0 Å³ per formula unit, formation energy -1729 kJ/mol


Crystal structure (±0.03 eV per atom)

### Li4FeV3O8
Space group R-3m (No. 166), 48 atoms in the conventional cell
Cell: a = 5.825 Å, c = 14.439 Å
Li ×9 at 0.1667 0.8333 0.8333
Li ×3 at 0.6667 0.3333 0.8333
V ×9 at 0.5000 0.0000 0.0000
Fe ×3 at 0.0000 0.0000 0.0000
O ×18 at 0.8321 0.1679 0.9229
O ×6 at 0.0000 0.0000 0.7434
Volume 141.4 Å³ per formula unit, formation energy -38.06 eV per formula unit
Same arrangement of atoms: Li4Cu3FeO8, Li4NiV3O8, Li4AlCr3O8, Li4Cu3CrO8